Crystal structures (computed, from a machine-learned potential, ±0.03 eV per atom)

### Li6MnV3P6O24
Space group P1 (No. 1), 40 atoms in the conventional cell
Cell: a = 8.217 Å, b = 8.291 Å, c = 8.858 Å, α = 62.65 °, β = 63.21 °, γ = 60.85 °
Li ×1; neighbours 4 O at 1.99–2.25 Å
Li ×1; neighbours 4 O at 1.93–2.01 Å
Li ×1; neighbours 4 O at 1.89–2.09 Å
Li ×1; neighbours 4 O at 1.93–2.01 Å
Li ×1; neighbours 4 O at 1.95–2.02 Å
Li ×1; neighbours 4 O at 1.90–2.36 Å
Mn ×1; neighbours 6 O at 2.11–2.32 Å
V ×1; neighbours 6 O at 1.94–2.10 Å
V ×1; neighbours 6 O at 1.79–1.99 Å
V ×1; neighbours 6 O at 1.90–2.05 Å
P ×1; neighbours 4 O at 1.51–1.56 Å
P ×1; neighbours 4 O at 1.51–1.55 Å
P ×1; neighbours 4 O at 1.52–1.56 Å
P ×1; neighbours 4 O at 1.51–1.55 Å
P ×1; neighbours 4 O at 1.50–1.56 Å
P ×1; neighbours 4 O at 1.51–1.54 Å
O ×1; neighbours 1 P at 1.54 Å, 1 V at 1.96 Å, 2 Li at 2.25–2.36 Å
O ×1; neighbours 1 P at 1.53 Å, 1 V at 1.89 Å
O ×1; neighbours 1 P at 1.54 Å, 1 V at 1.98 Å, 1 Li at 2.01 Å
O ×1; neighbours 1 P at 1.56 Å, 1 V at 1.79 Å
O ×1; neighbours 1 P at 1.56 Å, 1 Li at 1.96 Å, 1 V at 1.97 Å
O ×1; neighbours 1 P at 1.52 Å, 1 Li at 1.98 Å, 1 Mn at 2.13 Å
O ×1; neighbours 1 P at 1.53 Å, 1 Li at 1.95 Å, 1 V at 2.00 Å
O ×1; neighbours 1 P at 1.55 Å, 1 Li at 1.99 Å, 1 V at 1.99 Å
O ×1; neighbours 1 P at 1.56 Å, 1 Li at 1.95 Å, 1 V at 1.98 Å
O ×1; neighbours 1 P at 1.55 Å, 1 V at 1.94 Å, 1 Li at 2.00 Å
O ×1; neighbours 1 P at 1.51 Å, 1 Li at 1.90 Å, 1 Mn at 2.14 Å
O ×1; neighbours 1 P at 1.55 Å, 2 Li at 2.01–2.09 Å, 1 V at 2.10 Å
O ×1; neighbours 1 P at 1.54 Å, 2 Li at 1.93–2.02 Å, 1 Mn at 2.32 Å
O ×1; neighbours 1 P at 1.54 Å, 1 V at 1.97 Å, 1 Li at 1.99 Å
O ×1; neighbours 1 P at 1.52 Å, 1 Li at 1.89 Å, 1 Mn at 2.11 Å
O ×1; neighbours 1 P at 1.53 Å, 1 Li at 1.93 Å, 1 V at 2.05 Å
O ×1; neighbours 1 P at 1.52 Å, 1 Li at 1.96 Å, 1 V at 2.02 Å
O ×1; neighbours 1 P at 1.50 Å, 1 Li at 1.97 Å, 1 Mn at 2.14 Å
O ×1; neighbours 1 P at 1.53 Å, 1 Li at 1.98 Å, 1 V at 2.00 Å
O ×1; neighbours 1 P at 1.54 Å, 1 Li at 1.95 Å, 1 V at 2.03 Å
O ×1; neighbours 1 P at 1.51 Å, 1 V at 1.90 Å
O ×1; neighbours 1 P at 1.51 Å, 1 Li at 1.95 Å, 1 Mn at 2.20 Å
O ×1; neighbours 1 P at 1.52 Å, 1 V at 1.96 Å, 1 Li at 2.20 Å
O ×1; neighbours 1 P at 1.51 Å, 1 Li at 2.00 Å, 1 V at 2.03 Å
Volume 447.6 Å³ per formula unit, formation energy -104.07 eV per formula unit

### Li3MnVP3O12
Space group P-1 (No. 2), 40 atoms in the conventional cell
Cell: a = 8.197 Å, b = 8.435 Å, c = 8.453 Å, α = 117.78 °, β = 92.44 °, γ = 118.31 °
Li ×2; neighbours 5 O at 1.99–2.12 Å
Li ×1; neighbours 6 O at 2.09–2.36 Å
Li ×2; neighbours 4 O at 1.97–2.19 Å
Li ×1; neighbours 4 O at 2.05–2.33 Å
Mn ×2; neighbours 6 O at 2.04–2.50 Å
V ×2; neighbours 6 O at 1.77–2.01 Å
P ×2; neighbours 4 O at 1.51–1.58 Å
P ×2; neighbours 4 O at 1.52–1.55 Å
P ×2; neighbours 4 O at 1.51–1.58 Å
O ×2; neighbours 1 P at 1.54 Å, 1 V at 1.96 Å, 1 Li at 2.07 Å
O ×2; neighbours 1 P at 1.52 Å, 1 Li at 1.99 Å, 1 Mn at 2.10 Å
O ×2; neighbours 1 P at 1.52 Å, 1 Li at 2.06 Å, 1 Mn at 2.08 Å
O ×2; neighbours 1 P at 1.55 Å, 1 V at 1.92 Å, 1 Li at 2.33 Å
O ×2; neighbours 1 P at 1.51 Å, 1 Mn at 2.04 Å, 1 Li at 2.36 Å
O ×2; neighbours 1 P at 1.55 Å, 1 V at 2.01 Å, 2 Li at 2.05–2.12 Å
O ×2; neighbours 1 P at 1.52 Å, 2 Li at 1.97–2.35 Å, 1 Mn at 2.26 Å
O ×2; neighbours 1 P at 1.55 Å, 1 V at 1.98 Å, 1 Li at 2.19 Å
O ×2; neighbours 1 P at 1.52 Å, 2 Li at 1.99–2.09 Å, 1 Mn at 2.50 Å
O ×2; neighbours 1 P at 1.58 Å, 1 V at 1.77 Å
O ×2; neighbours 1 P at 1.58 Å, 1 V at 1.92 Å, 1 Li at 1.98 Å
O ×2; neighbours 1 P at 1.51 Å, 1 Li at 1.98 Å, 1 Mn at 2.19 Å
Volume 214.2 Å³ per formula unit, formation energy -50.88 eV per formula unit

### Li3MnVP3O12
Space group P1 (No. 1), 80 atoms in the conventional cell
Cell: a = 8.481 Å, b = 8.483 Å, c = 12.440 Å, α = 105.64 °, β = 106.06 °, γ = 95.70 °
Li: neighbours 4 to 6 O at 1.98–2.46 Å
Mn: neighbours 6 O at 1.89–2.34 Å
V: neighbours 6 O at 1.92–2.15 Å
P: neighbours 4 O at 1.49–1.58 Å
O: neighbours 1 P at 1.49–1.58 Å, 0 to 2 Mn at 1.89–2.34 Å, 0 to 3 Li at 1.98–2.46 Å, 0 to 2 V at 1.92–2.15 Å
Volume 203.4 Å³ per formula unit, formation energy -50.93 eV per formula unit

### Li6MnV3P6O24
Space group P1 (No. 1), 80 atoms in the conventional cell
Cell: a = 8.438 Å, b = 8.461 Å, c = 12.535 Å, α = 105.63 °, β = 106.35 °, γ = 94.82 °
Li: neighbours 4 to 6 O at 1.92–2.48 Å
Mn: neighbours 6 O at 1.90–2.32 Å
V: neighbours 6 O at 1.92–2.12 Å
P: neighbours 4 O at 1.49–1.57 Å
O: neighbours 1 P at 1.49–1.57 Å, 0 to 2 Mn at 1.90–2.32 Å, 0 to 3 Li at 1.92–2.48 Å, 0 to 2 V at 1.92–2.12 Å
Volume 407.2 Å³ per formula unit, formation energy -103.31 eV per formula unit

### LiMnVP4O14
Space group P1 (No. 1), 63 atoms in the conventional cell
Cell: a = 7.054 Å, b = 7.947 Å, c = 13.429 Å, α = 88.43 °, β = 81.71 °, γ = 88.76 °
Li: neighbours 4 O at 1.94–2.20 Å
Mn: neighbours 6 O at 1.88–2.22 Å
V: neighbours 6 O at 1.83–1.98 Å
P: neighbours 4 O at 1.47–1.61 Å
O: neighbours 1 to 2 P at 1.47–1.61 Å, 0 to 1 Mn at 1.88–2.22 Å, 0 to 1 Li at 1.94–2.20 Å, 0 to 1 V at 1.83–1.98 Å
Volume 248.2 Å³ per formula unit, formation energy -51.64 eV per formula unit

### Li2MnVP3O12
Space group P-1 (No. 2), 38 atoms in the conventional cell
Cell: a = 7.872 Å, b = 9.364 Å, c = 9.615 Å, α = 118.00 °, β = 92.59 °, γ = 110.55 °
Li ×2; neighbours 4 O at 1.91–2.00 Å
Li ×2; neighbours 4 O at 1.95–2.05 Å
Mn ×2; neighbours 5 O at 2.02–2.14 Å
V ×2; neighbours 5 O at 1.87–2.11 Å
P ×2; neighbours 4 O at 1.50–1.55 Å
P ×2; neighbours 3 O at 1.51–1.60 Å
P ×2; neighbours 3 O at 1.52–1.71 Å
O ×2; neighbours 1 P at 1.51 Å, 1 Mn at 2.02 Å
O ×2; neighbours 1 O at 1.33 Å, 2 Li at 1.95–1.99 Å
O ×2; neighbours 1 P at 1.54 Å, 2 Mn at 2.10–2.14 Å
O ×2; neighbours 1 P at 1.57 Å, 1 Li at 2.00 Å, 1 V at 2.04 Å
O ×2; neighbours 1 O at 1.33 Å, 1 Li at 1.98 Å, 1 Mn at 2.14 Å
O ×2; neighbours 1 O at 1.52 Å, 1 P at 1.70 Å, 1 Li at 2.05 Å
O ×2; neighbours 1 P at 1.55 Å, 1 V at 1.87 Å
O ×2; neighbours 1 P at 1.60 Å, 1 V at 1.87 Å
O ×2; neighbours 1 P at 1.50 Å, 2 Li at 1.91–1.94 Å
O ×2; neighbours 1 O at 1.52 Å, 1 P at 1.71 Å, 1 V at 2.11 Å
O ×2; neighbours 1 P at 1.52 Å, 1 Li at 1.97 Å, 1 Mn at 2.12 Å
O ×2; neighbours 1 P at 1.55 Å, 1 V at 1.87 Å
Volume 283.4 Å³ per formula unit, formation energy -34.42 eV per formula unit

### Li3MnVP3O12
Space group P-1 (No. 2), 40 atoms in the conventional cell
Cell: a = 8.223 Å, b = 8.252 Å, c = 9.069 Å, α = 116.50 °, β = 90.63 °, γ = 119.59 °
Li ×2; neighbours 4 O at 1.85–2.09 Å
Li ×2; neighbours 4 O at 1.87–2.34 Å
Li ×2; neighbours 4 O at 1.92–2.14 Å
Mn ×2; neighbours 6 O at 2.05–2.22 Å
V ×2; neighbours 6 O at 1.83–2.04 Å
P ×2; neighbours 4 O at 1.51–1.56 Å
P ×2; neighbours 4 O at 1.48–1.58 Å
P ×2; neighbours 4 O at 1.50–1.59 Å
O ×2; neighbours 1 P at 1.56 Å, 1 V at 1.92 Å, 1 Li at 1.92 Å
O ×2; neighbours 1 P at 1.51 Å, 1 Li at 1.87 Å, 1 Mn at 2.18 Å
O ×2; neighbours 1 P at 1.55 Å, 1 V at 1.90 Å, 1 Li at 2.14 Å
O ×2; neighbours 1 P at 1.58 Å, 1 V at 1.88 Å, 1 Li at 2.02 Å
O ×2; neighbours 1 P at 1.58 Å, 2 Li at 1.96–2.09 Å, 1 V at 2.04 Å
O ×2; neighbours 1 P at 1.59 Å, 1 V at 1.83 Å, 1 Li at 2.34 Å
O ×2; neighbours 1 P at 1.51 Å, 1 Li at 2.02 Å, 1 Mn at 2.13 Å
O ×2; neighbours 1 P at 1.51 Å, 1 Li at 1.95 Å, 1 Mn at 2.19 Å
O ×2; neighbours 1 P at 1.48 Å, 1 Mn at 2.05 Å
O ×2; neighbours 1 P at 1.54 Å, 1 Li at 1.96 Å, 1 V at 1.99 Å
O ×2; neighbours 1 P at 1.51 Å, 1 Li at 1.85 Å, 1 Mn at 2.22 Å
O ×2; neighbours 1 P at 1.50 Å, 1 Li at 1.92 Å, 1 Mn at 2.21 Å
Volume 228.6 Å³ per formula unit, formation energy -51.05 eV per formula unit

### Li6MnV3P6O24
Space group P1 (No. 1), 80 atoms in the conventional cell
Cell: a = 9.627 Å, b = 9.655 Å, c = 9.698 Å, α = 85.54 °, β = 86.41 °, γ = 87.01 °
Li: neighbours 3 to 5 O at 1.81–2.48 Å
Mn: neighbours 6 O at 1.87–2.27 Å
V: neighbours 6 O at 1.88–2.08 Å, 1 to 2 V at 2.82–2.87 Å
P: neighbours 4 O at 1.50–1.59 Å
O: neighbours 1 P at 1.50–1.59 Å, 0 to 1 Mn at 1.87–2.27 Å, 0 to 3 Li at 1.81–2.48 Å, 0 to 2 V at 1.88–2.08 Å
Volume 447.9 Å³ per formula unit, formation energy -102.83 eV per formula unit